Crystal structures (computed, ±0.05 eV/atom)

MgMn6O10F2
Space group P1 (No. 1), 19 atoms in the conventional cell
Cell: a = 5.012 Å, b = 5.441 Å, c = 7.308 Å, α = 85.41 °, β = 85.12 °, γ = 81.60 °
Mg ×1; neighbours 2 F at 1.93 Å, 4 O at 1.94–2.28 Å
Mn ×1; neighbours 6 O at 1.90–2.61 Å
Mn ×1; neighbours 5 O at 1.86–2.33 Å, 1 F at 2.43 Å
Mn ×1; neighbours 5 O at 1.91–2.22 Å, 1 F at 2.26 Å
Mn ×1; neighbours 5 O at 1.82–1.98 Å, 1 F at 1.94 Å, 1 Mn at 2.75 Å
Mn ×1; neighbours 5 O at 1.79–2.30 Å
Mn ×1; neighbours 5 O at 1.80–1.98 Å, 1 F at 1.99 Å, 1 Mn at 2.75 Å
O ×1; neighbours 3 Mn at 1.86–2.22 Å, 1 Mg at 2.04 Å
O ×1; neighbours 3 Mn at 1.85–2.33 Å, 1 Mg at 2.28 Å
O ×1; neighbours 3 Mn at 1.79–2.61 Å
O ×1; neighbours 4 Mn at 1.91–2.30 Å
O ×1; neighbours 3 Mn at 1.84–1.91 Å
O ×1; neighbours 1 Mg at 1.94 Å, 3 Mn at 1.96–2.11 Å
O ×1; neighbours 3 Mn at 1.92–1.98 Å, 1 Mg at 1.98 Å
O ×1; neighbours 3 Mn at 1.91–1.97 Å
O ×1; neighbours 3 Mn at 1.84–1.90 Å
O ×1; neighbours 3 Mn at 1.82–2.12 Å
F ×1; neighbours 1 Mg at 1.93 Å, 2 Mn at 1.94–2.43 Å
F ×1; neighbours 1 Mg at 1.94 Å, 2 Mn at 1.99–2.26 Å
Volume 196.0 Å³ per formula unit, formation energy -2.125 eV/atom

Y2Fe22Ti2N
Space group Cm (No. 8), 54 atoms in the conventional cell
Cell: a = 12.098 Å, b = 4.773 Å, c = 12.074 Å, β = 90.15 °
Y ×2; neighbours 2 N at 2.39 Å, 19 Fe at 2.98–3.33 Å, 1 Ti at 3.18 Å
Y ×2; neighbours 19 Fe at 2.99–3.29 Å, 1 Ti at 3.18 Å
Ti ×2; neighbours 13 Fe at 2.37–2.91 Å, 1 Y at 3.18 Å
Ti ×2; neighbours 13 Fe at 2.37–2.92 Å, 1 Y at 3.18 Å
Fe ×2; neighbours 1 N at 1.91 Å, 9 Fe at 2.44–2.72 Å, 1 Ti at 2.66 Å, 2 Y at 3.05 Å
Fe ×2; neighbours 9 Fe at 2.44–2.71 Å, 1 Ti at 2.67 Å, 2 Y at 3.01 Å
Fe ×2; neighbours 9 Fe at 2.43–2.72 Å, 1 Ti at 2.67 Å, 2 Y at 3.01 Å
Fe ×2; neighbours 1 N at 1.91 Å, 9 Fe at 2.45–2.74 Å, 1 Ti at 2.67 Å, 2 Y at 3.06 Å
Fe ×2; neighbours 8 Fe at 2.45–2.67 Å, 2 Ti at 2.67 Å, 2 Y at 3.10 Å
Fe ×2; neighbours 1 N at 1.92 Å, 8 Fe at 2.48–2.69 Å, 2 Ti at 2.68 Å, 2 Y at 3.08 Å
Fe ×2; neighbours 1 N at 1.92 Å, 10 Fe at 2.46–2.74 Å, 2 Y at 3.04 Å
Fe ×2; neighbours 10 Fe at 2.43–2.71 Å, 2 Y at 3.06 Å
Fe ×4; neighbours 9 Fe at 2.38–2.64 Å, 1 Ti at 2.66 Å, 2 Y at 3.24 Å
Fe ×4; neighbours 9 Fe at 2.38–2.61 Å, 1 Ti at 2.66 Å, 2 Y at 3.17–3.33 Å
Fe ×4; neighbours 9 Fe at 2.38–2.63 Å, 1 Ti at 2.68 Å, 2 Y at 3.21–3.29 Å
Fe ×4; neighbours 9 Fe at 2.38–2.62 Å, 1 Ti at 2.64 Å, 2 Y at 3.21–3.29 Å
Fe ×2; neighbours 11 Fe at 2.43–2.95 Å, 2 Ti at 2.91 Å, 1 Y at 3.04 Å
Fe ×2; neighbours 11 Fe at 2.43–2.94 Å, 2 Ti at 2.92 Å, 1 Y at 3.08 Å
Fe ×2; neighbours 11 Fe at 2.43–2.95 Å, 2 Ti at 2.91 Å, 1 Y at 3.08 Å
Fe ×2; neighbours 11 Fe at 2.43–2.95 Å, 2 Ti at 2.91 Å, 1 Y at 3.04 Å
Fe ×2; neighbours 1 Ti at 2.37 Å, 12 Fe at 2.60–2.95 Å, 1 Y at 2.98 Å
Fe ×2; neighbours 1 Ti at 2.37 Å, 12 Fe at 2.58–2.95 Å, 1 Y at 2.99 Å
N ×2; neighbours 4 Fe at 1.91 Å, 2 Y at 2.39 Å
Volume 348.6 Å³ per formula unit, formation energy -0.100 eV/atom

Li2FeH8S2O12
Space group P2_1/c (No. 14), 100 atoms in the conventional cell
Cell: a = 9.184 Å, b = 9.243 Å, c = 11.218 Å, β = 91.78 °
Li ×4; neighbours 4 O at 1.93–2.16 Å
Li ×4; neighbours 4 O at 1.91–2.05 Å
Fe ×2; neighbours 6 O at 2.06–2.20 Å
Fe ×2; neighbours 6 O at 2.07–2.18 Å
H ×4; neighbours 1 O at 0.98 Å
H ×4; neighbours 1 O at 0.98 Å
H ×4; neighbours 1 O at 0.99 Å
H ×4; neighbours 1 O at 0.98 Å
H ×4; neighbours 1 O at 0.98 Å
H ×4; neighbours 1 O at 0.98 Å
H ×4; neighbours 1 O at 0.99 Å
H ×4; neighbours 1 O at 0.98 Å
S ×4; neighbours 4 O at 1.47 Å
S ×4; neighbours 4 O at 1.45–1.50 Å
O ×4; neighbours 2 H at 0.98 Å, 1 Fe at 2.18 Å
O ×4; neighbours 2 H at 0.98 Å, 1 Li at 2.05 Å, 1 Fe at 2.20 Å
O ×4; neighbours 2 H at 0.98 Å, 1 Li at 2.03 Å, 1 Fe at 2.12 Å
O ×4; neighbours 2 H at 0.98 Å, 1 Fe at 2.12 Å, 1 Li at 2.16 Å
O ×4; neighbours 1 S at 1.48 Å, 1 Li at 1.91 Å
O ×4; neighbours 1 S at 1.47 Å
O ×4; neighbours 1 S at 1.47 Å
O ×4; neighbours 1 S at 1.50 Å, 1 Li at 1.99 Å, 1 Fe at 2.06 Å
O ×4; neighbours 1 S at 1.45 Å, 1 Li at 1.93 Å
O ×4; neighbours 1 S at 1.47 Å, 1 Li at 1.97 Å
O ×4; neighbours 1 S at 1.47 Å, 1 Fe at 2.07 Å
O ×4; neighbours 1 S at 1.48 Å, 1 Li at 1.93 Å
Volume 238.0 Å³ per formula unit, formation energy -1.515 eV/atom

NaHSO4
Space group P2_1/c (No. 14), 28 atoms in the conventional cell
Cell: a = 5.108 Å, b = 7.490 Å, c = 9.231 Å, β = 113.26 °
Na ×4; neighbours 7 O at 2.34–2.96 Å
H ×4; neighbours 1 O at 0.99 Å
S ×4; neighbours 4 O at 1.44–1.58 Å
O ×4; neighbours 1 S at 1.45 Å, 2 Na at 2.38 Å
O ×4; neighbours 1 S at 1.46 Å, 2 Na at 2.46–2.96 Å
O ×4; neighbours 1 H at 0.99 Å, 1 S at 1.58 Å, 1 Na at 2.46 Å
O ×4; neighbours 1 S at 1.44 Å, 2 Na at 2.34–2.41 Å
Volume 81.1 Å³ per formula unit, formation energy -1.720 eV/atom

TaRuAs
Space group F-43m (No. 216), 12 atoms in the conventional cell
Cell: a = 6.011 Å
Ta ×4; neighbours 4 Ru at 2.60 Å, 4 As at 2.60 Å
As ×4; neighbours 4 Ta at 2.60 Å, 6 Ru at 3.01 Å
Ru ×4; neighbours 4 Ta at 2.60 Å, 6 As at 3.01 Å
Volume 54.3 Å³ per formula unit, formation energy 0.153 eV/atom
Same arrangement of atoms: TiPtGe, NaBeSb, YCdTl, MnCoSb

Co5NiS8
Space group F-43m (No. 216), 56 atoms in the conventional cell
Cell: a = 9.343 Å
Co ×16; neighbours 6 S at 2.24–2.26 Å
Co ×4; neighbours 4 S at 2.17 Å
Ni ×4; neighbours 4 S at 2.18 Å
S ×16; neighbours 1 Ni at 2.18 Å, 3 Co at 2.24 Å
S ×16; neighbours 4 Co at 2.17–2.26 Å
Volume 203.9 Å³ per formula unit, formation energy -0.525 eV/atom
Same arrangement of atoms: AgAl5S8, AgIn5S8, MgCo5O8